Polymorphs of CaNiSi2O6 (computed, ±6 kJ/mol)

a) Pbca, 121.5 Å³ per formula unit, relative energy 79.1 kJ/mol; a = 5.420 Å, b = 18.662 Å, c = 9.611 Å
   Ca: 6 O at 2.25–2.42 Å
   Si: 4 O at 1.60–1.65 Å
   Ni: 4 O at 1.93–2.01 Å
   O: 1 to 2 Si at 1.60–1.65 Å, 0 to 1 Ni at 1.93–2.01 Å, 0 to 2 Ca at 2.25–2.42 Å

b) C2/c, 107.8 Å³ per formula unit, relative energy 0.0 kJ/mol; a = 9.710 Å, b = 8.849 Å, c = 5.214 Å, β = 105.8 °
   Ca: 8 O at 2.33–2.69 Å
   Si: 4 O at 1.59–1.68 Å
   Ni: 6 O at 2.05–2.09 Å
   O: 1 to 2 Si at 1.59–1.68 Å, 1 to 2 Ca at 2.33–2.69 Å, 0 to 2 Ni at 2.05–2.09 Å